Polymorphs of SrCaTbBiO6 (calculated, ±6 kJ/mol)

1) P1, 143.7 Å³ per formula unit, relative energy 13.7 kJ/mol
   Sr: 8 to 10 O at 2.43–3.36 Å
   Ca: 6 to 8 O at 2.30–3.13 Å
   Tb: 6 O at 2.22–2.30 Å
   Bi: 6 O at 2.06–2.12 Å
   O: 1 Bi at 2.06–2.12 Å, 1 Tb at 2.22–2.30 Å, 0 to 2 Ca at 2.30–3.13 Å, 1 to 3 Sr at 2.43–3.36 Å
2) F-43m, 151.0 Å³ per formula unit, relative energy 170.5 kJ/mol
   Sr: 12 O at 2.99 Å
   Ca: 12 O at 2.99 Å
   Tb: 6 O at 2.18 Å
   Bi: 6 O at 2.04 Å
   O: 1 Bi at 2.04 Å, 1 Tb at 2.18 Å, 2 Ca at 2.99 Å, 2 Sr at 2.99 Å
3) P-1, 142.6 Å³ per formula unit, relative energy 0.0 kJ/mol
   Sr: 8 O at 2.49–2.94 Å
   Ca: 8 O at 2.35–3.01 Å
   Tb: 6 O at 2.23–2.27 Å
   Bi: 6 O at 2.08–2.10 Å
   O: 1 Bi at 2.08–2.10 Å, 1 Tb at 2.23–2.27 Å, 1 to 2 Ca at 2.35–3.01 Å, 1 to 2 Sr at 2.49–2.94 Å

Polymorphs of KLaTbBiO6

A) F-43m, 151.1 Å³ per formula unit, energy above the lowest 164.7 kJ/mol; a = 8.456 Å
   K: 12 O at 2.99 Å
   La: 12 O at 2.99 Å
   Tb: 6 O at 2.18 Å
   Bi: 6 O at 2.04 Å
   O: 1 Bi at 2.04 Å, 1 Tb at 2.18 Å, 2 K at 2.99 Å, 2 La at 2.99 Å
B) P4_2nm, 149.9 Å³ per formula unit, energy above the lowest 0.0 kJ/mol; a = 8.486 Å, c = 8.329 Å
   K: 12 O at 2.73–3.38 Å
   La: 8 O at 2.42–2.74 Å
   Tb: 6 O at 2.21–2.31 Å
   Bi: 6 O at 2.07–2.12 Å
   O: 1 Bi at 2.07–2.12 Å, 1 Tb at 2.21–2.31 Å, 1 to 2 La at 2.42–2.74 Å, 2 K at 2.73–3.38 Å